Relaxed crystal structure (calculated, from a machine-learned potential, ±1.2 kcal/mol per atom)

### AuH6N2ClO4
Space group P-1 (No. 2), 56 atoms in the conventional cell
Cell: a = 7.626 Å, b = 7.852 Å, c = 11.509 Å, α = 72.64 °, β = 73.03 °, γ = 66.07 °
H ×2 at 0.7123 0.4816 0.9334; neighbours 1 N at 1.02 Å
H ×2 at 0.6253 0.6390 0.0224; neighbours 1 N at 1.02 Å
H ×2 at 0.2622 0.4697 0.6751; neighbours 1 N at 1.02 Å
H ×2 at 0.0651 0.4103 0.7310; neighbours 1 N at 1.02 Å
H ×2 at 0.8944 0.9584 0.9144; neighbours 1 N at 1.02 Å
H ×2 at 0.7079 0.8991 0.5180; neighbours 1 N at 1.02 Å
H ×2 at 0.8701 0.1044 0.7811; neighbours 1 N at 1.02 Å
H ×2 at 0.6248 0.0944 0.5720; neighbours 1 N at 1.02 Å
H ×2 at 0.6964 0.0211 0.8586; neighbours 1 N at 1.02 Å
H ×2 at 0.6764 0.1073 0.4212; neighbours 1 N at 1.02 Å
H ×2 at 0.6843 0.4104 0.0855; neighbours 1 N at 1.02 Å
H ×2 at 0.0964 0.5383 0.5908; neighbours 1 N at 1.02 Å
Au ×1 at 0.0000 0.5000 0.0000; neighbours 2 N at 2.05 Å
Au ×1 at 0.0000 0.0000 0.5000; neighbours 2 N at 2.05 Å
Au ×2 at 0.9772 0.7549 0.7537; neighbours 2 N at 2.04 Å
N ×2 at 0.7233 0.5074 0.0121; neighbours 3 H at 1.02 Å, 1 Au at 2.05 Å
N ×2 at 0.1157 0.5166 0.6785; neighbours 3 H at 1.02 Å, 1 Au at 2.05 Å
N ×2 at 0.8447 0.9851 0.8355; neighbours 3 H at 1.02 Å, 1 Au at 2.04 Å
N ×2 at 0.7199 0.0289 0.5025; neighbours 3 H at 1.02 Å, 1 Au at 2.05 Å
Cl ×2 at 0.6782 0.9575 0.1586; neighbours 4 O at 1.44 Å
Cl ×2 at 0.3523 0.4975 0.3386; neighbours 4 O at 1.44 Å
O ×2 at 0.5500 0.3779 0.2984; neighbours 1 Cl at 1.44 Å
O ×2 at 0.5839 0.8508 0.1317; neighbours 1 Cl at 1.45 Å
O ×2 at 0.2471 0.3837 0.4310; neighbours 1 Cl at 1.45 Å
O ×2 at 0.2556 0.5870 0.2335; neighbours 1 Cl at 1.45 Å
O ×2 at 0.3527 0.6417 0.3912; neighbours 1 Cl at 1.44 Å
O ×2 at 0.6070 0.1528 0.0952; neighbours 1 Cl at 1.44 Å
O ×2 at 0.6376 0.9446 0.2904; neighbours 1 Cl at 1.44 Å
O ×2 at 0.8868 0.8765 0.1157; neighbours 1 Cl at 1.44 Å
Volume 147.4 Å³ per formula unit, formation energy −90 kcal/mol